# Polymorphs of Rh2CdPb (computed, machine-learned potential, ±3 kJ/mol)

a) Fm-3m, 66.3 Å³ per formula unit, energy above the lowest 1.2 kJ/mol
   Cd: 8 Rh at 2.78 Å, 6 Pb at 3.21 Å
   Rh: 4 Pb at 2.78 Å, 4 Cd at 2.78 Å, 6 Rh at 3.21 Å
   Pb: 8 Rh at 2.78 Å, 6 Cd at 3.21 Å

b) I4/mmm, 66.3 Å³ per formula unit, energy above the lowest 0.0 kJ/mol
   Cd: 8 Rh at 2.79 Å, 6 Pb at 3.13–3.39 Å
   Rh: 4 Cd at 2.79 Å, 4 Pb at 2.79 Å, 6 Rh at 3.13–3.39 Å
   Pb: 8 Rh at 2.79 Å, 6 Cd at 3.13–3.39 Å